Crystal structures (calculated, ±0.05 eV per atom)

### BaLaBr5
Space group P2_1/m (No. 11), 14 atoms in the conventional cell
Cell: a = 7.615 Å, b = 4.445 Å, c = 14.315 Å, β = 92.20 °
Ba ×2 at 0.4550 0.2500 0.6499
La ×2 at 0.0410 0.7500 0.8473
Br ×2 at 0.0258 0.2500 0.6966
Br ×2 at 0.1595 0.7500 0.0564
Br ×2 at 0.2837 0.7500 0.5209
Br ×2 at 0.3219 0.2500 0.8780
Br ×2 at 0.3308 0.2500 0.2369
Volume 242.1 Å³ per formula unit, formation energy −16.15 eV per formula unit

---

### NaCrN
Space group P-1 (No. 2), 12 atoms in the conventional cell
Cell: a = 3.147 Å, b = 4.407 Å, c = 11.491 Å, α = 89.40 °, β = 88.58 °, γ = 70.83 °
Na ×2 at 0.8993 0.1667 0.6866
Na ×2 at 0.5691 0.3273 0.1884
Cr ×2 at 0.6413 0.7234 0.5279
Cr ×2 at 0.8540 0.7759 0.0280
N ×2 at 0.7117 0.0967 0.8959
N ×2 at 0.8068 0.4042 0.3954
Volume 37.6 Å³ per formula unit, formation energy −0.37 eV per formula unit

---

### CdYTi2O6F
Space group Imma (No. 74), 44 atoms in the conventional cell
Cell: a = 6.984 Å, b = 7.290 Å, c = 9.996 Å
Y ×4 at 0.5000 0.0000 0.0000
Ti ×4 at 0.2500 0.7500 0.2500
Ti ×4 at 0.0000 0.0000 0.0000
Cd ×4 at 0.2500 0.7500 0.7500
O ×16 at 0.7909 0.0511 0.8778
O ×4 at 0.5000 0.7500 0.1652
O ×4 at 0.0000 0.2500 0.0852
F ×4 at 0.5000 0.2500 0.1171
Volume 127.2 Å³ per formula unit, formation energy −33.99 eV per formula unit

---

### H11N2IO6
Space group P1 (No. 1), 20 atoms in the conventional cell
Cell: a = 5.416 Å, b = 5.427 Å, c = 5.428 Å, α = 78.68 °, β = 78.59 °, γ = 78.83 °
H ×1 at 0.3533 0.2644 0.5413
H ×1 at 0.5527 0.3463 0.2645
H ×1 at 0.2796 0.5484 0.3536
H ×1 at 0.6563 0.7252 0.4455
H ×1 at 0.4589 0.6448 0.7250
H ×1 at 0.7404 0.4510 0.6509
H ×1 at 0.2624 0.2799 0.2639
H ×1 at 0.7305 0.7383 0.7258
H ×1 at 0.0241 0.9729 0.4513
H ×1 at 0.4402 0.0125 0.9773
H ×1 at 0.0253 0.5537 0.9871
I ×1 at 0.9734 0.0141 0.0015
N ×1 at 0.3637 0.3606 0.3569
N ×1 at 0.6458 0.6381 0.6353
O ×1 at 0.1093 0.8703 0.3142
O ×1 at 0.3095 0.1018 0.8690
O ×1 at 0.8705 0.3175 0.1162
O ×1 at 0.8951 0.1310 0.6840
O ×1 at 0.6778 0.8878 0.1324
O ×1 at 0.1325 0.6878 0.9032
Volume 151.4 Å³ per formula unit, formation energy −12.76 eV per formula unit